Relaxed crystal structure (calculated, ±5 kJ/mol per atom)

ScOsGa2
Space group Fm-3m (No. 225), 16 atoms in the conventional cell
Cell: a = 6.246 Å
Sc ×4 at 0.5000 0.0000 0.0000; neighbours 8 Ga at 2.70 Å, 6 Os at 3.12 Å
Ga ×8 at 0.2500 0.7500 0.7500; neighbours 4 Os at 2.70 Å, 4 Sc at 2.70 Å
Os ×4 at 0.5000 0.5000 0.0000; neighbours 8 Ga at 2.70 Å, 6 Sc at 3.12 Å
Volume 60.9 Å³ per formula unit, formation energy -161 kJ/mol